## Crystal structures (calculated, machine-learned potential, ±0.05 eV/atom)

HfPtGe
Space group Pnma (No. 62), 12 atoms in the conventional cell
Cell: a = 6.599 Å, b = 3.942 Å, c = 7.610 Å
Hf ×4 at 0.9719 0.7500 0.8179; neighbours 5 Ge at 2.74–2.86 Å, 6 Pt at 2.99–3.15 Å, 6 Hf at 3.42–3.94 Å
Ge ×4 at 0.7527 0.2500 0.6218; neighbours 4 Pt at 2.50–2.62 Å, 5 Hf at 2.74–2.86 Å
Pt ×4 at 0.1447 0.2500 0.5638; neighbours 4 Ge at 2.50–2.62 Å, 2 Pt at 2.91 Å, 6 Hf at 2.99–3.15 Å
Volume 49.5 Å³ per formula unit, formation energy -0.995 eV/atom

PrBiO3
Space group R3m (No. 160), 15 atoms in the conventional cell
Cell: a = 6.478 Å, c = 8.136 Å
Pr ×3 at 0.3333 0.6667 0.7495; neighbours 6 O at 2.28–2.48 Å
Bi ×3 at 0.3333 0.6667 0.1425; neighbours 3 O at 2.09 Å
O ×9 at 0.6211 0.8106 0.9803; neighbours 1 Bi at 2.09 Å, 2 Pr at 2.28–2.48 Å
Volume 98.5 Å³ per formula unit, formation energy -2.373 eV/atom

Sr5Ca3Mn3Ti5O20
Space group P1 (No. 1), 144 atoms in the conventional cell
Cell: a = 10.979 Å, b = 11.216 Å, c = 17.392 Å, α = 108.71 °, β = 108.22 °, γ = 90.00 °
Sr: neighbours 9 O at 2.33–3.28 Å
Ca: neighbours 8 to 9 O at 2.22–3.13 Å
Ti: neighbours 4 to 6 O at 1.80–2.54 Å
Mn: neighbours 4 O at 1.94–2.19 Å
O: neighbours 0 to 2 Ti at 1.80–2.54 Å, 0 to 4 Ca at 2.22–3.13 Å, 0 to 4 Sr at 2.33–3.28 Å, 0 to 2 Mn at 1.94–2.19 Å
Volume 478.7 Å³ per formula unit, formation energy -3.088 eV/atom

Na2Ti9O19
Space group C2 (No. 5), 60 atoms in the conventional cell
Cell: a = 12.123 Å, b = 3.786 Å, c = 15.527 Å, β = 104.10 °
Na ×4 at 0.1726 0.4943 0.9637; neighbours 7 O at 2.19–2.76 Å
Ti ×4 at 0.3099 0.5016 0.3825; neighbours 6 O at 1.75–2.33 Å
Ti ×4 at 0.0827 0.0013 0.7925; neighbours 6 O at 1.81–2.10 Å
Ti ×4 at 0.8917 0.0014 0.6213; neighbours 6 O at 1.85–2.10 Å
Ti ×4 at 0.2132 0.0026 0.2036; neighbours 6 O at 1.78–2.30 Å
Ti ×2 at 0.0000 0.9651 0.0000; neighbours 6 O at 1.74–2.05 Å
O ×4 at 0.2527 0.5019 0.2281; neighbours 4 Ti at 1.96–2.33 Å
O ×4 at 0.3646 0.5017 0.4975; neighbours 2 Ti at 1.75–1.87 Å
O ×4 at 0.9239 0.0014 0.7580; neighbours 3 Ti at 1.87–2.06 Å
O ×4 at 0.1444 0.5015 0.3784; neighbours 3 Ti at 1.94–1.99 Å
O ×4 at 0.0908 0.9996 0.9103; neighbours 2 Ti at 1.81–1.98 Å, 2 Na at 2.19–2.22 Å
O ×4 at 0.1225 0.5012 0.7955; neighbours 3 Ti at 1.95–1.99 Å, 1 Na at 2.53 Å
O ×4 at 0.8442 0.0035 0.9131; neighbours 2 Ti at 1.78–2.04 Å, 3 Na at 2.40–2.76 Å
O ×4 at 0.7278 0.0016 0.6441; neighbours 4 Ti at 1.97–2.30 Å
O ×2 at 0.0000 0.5058 0.0000; neighbours 2 Ti at 1.74–2.05 Å, 2 Na at 2.30 Å
O ×4 at 0.0489 0.0011 0.6531; neighbours 3 Ti at 1.85–2.10 Å
Volume 345.6 Å³ per formula unit, formation energy -3.148 eV/atom

Fe4N2Se3
Space group Pnnm (No. 58), 18 atoms in the conventional cell
Cell: a = 6.393 Å, b = 12.631 Å, c = 3.330 Å
Fe ×4 at 0.6900 0.4377 0.5000; neighbours 2 N at 1.88–1.95 Å, 4 Se at 2.63–2.71 Å
Fe ×4 at 0.8087 0.1430 0.5000; neighbours 2 N at 1.90 Å, 4 Se at 2.49–2.67 Å
Se ×2 at 0.5000 0.0000 0.5000; neighbours 6 Fe at 2.67–2.71 Å
Se ×4 at 0.8361 0.7770 0.5000; neighbours 5 Fe at 2.49–2.63 Å
N ×4 at 0.6122 0.5816 0.5000; neighbours 4 Fe at 1.88–1.95 Å
Volume 134.4 Å³ per formula unit, formation energy 0.096 eV/atom

MnPO4F
Space group P-1 (No. 2), 14 atoms in the conventional cell
Cell: a = 5.395 Å, b = 5.444 Å, c = 7.360 Å, α = 89.63 °, β = 69.61 °, γ = 61.28 °
Mn ×1 at 0.0000 0.0000 0.0000; neighbours 4 O at 2.07–2.28 Å
Mn ×1 at 0.5000 0.5000 0.5000; neighbours 4 O at 1.99–2.26 Å
P ×2 at 0.1502 0.4326 0.2314; neighbours 4 O at 1.49–1.68 Å
O ×2 at 0.9946 0.2674 0.7981; neighbours 1 P at 1.49 Å, 1 Mn at 2.07 Å
O ×2 at 0.4906 0.2413 0.0406; neighbours 1 F at 1.43 Å, 1 P at 1.68 Å
O ×2 at 0.6918 0.6399 0.6262; neighbours 1 P at 1.51 Å, 1 Mn at 1.99 Å
O ×2 at 0.0400 0.7060 0.7581; neighbours 1 P at 1.52 Å, 2 Mn at 2.26–2.28 Å
F ×2 at 0.4529 0.2586 0.8568; neighbours 1 O at 1.43 Å
Volume 87.1 Å³ per formula unit, formation energy -1.797 eV/atom